# Relaxed crystal structures (calculated, ±0.03 eV/atom)

### SiO2
Space group C2/c (No. 15), 48 atoms in the conventional cell
Cell: a = 7.110 Å, b = 12.340 Å, c = 7.095 Å, β = 119.46 °
Si ×8 at 0.2843 0.4079 0.0418; neighbours 4 O at 1.60 Å
Si ×8 at 0.1824 0.3587 0.5723; neighbours 4 O at 1.59–1.62 Å
O ×8 at 0.7065 0.4617 0.9757; neighbours 2 Si at 1.62 Å
O ×8 at 0.2640 0.3531 0.8276; neighbours 2 Si at 1.60 Å
O ×4 at 0.2500 0.7500 0.0000; neighbours 2 Si at 1.59 Å
O ×4 at 0.5000 0.6352 0.7500; neighbours 2 Si at 1.61 Å
O ×8 at 0.9242 0.6250 0.9374; neighbours 2 Si at 1.61 Å
Volume 33.9 Å³ per formula unit, formation energy -3.172 eV/atom

### SiO2
Space group Ia-3 (No. 206), 144 atoms in the conventional cell
Cell: a = 11.914 Å
Si ×48 at 0.4450 0.3737 0.7557; neighbours 4 O at 1.61–1.65 Å
O ×48 at 0.6372 0.8614 0.3779; neighbours 2 Si at 1.61 Å
O ×24 at 0.5000 0.2500 0.9989; neighbours 2 Si at 1.65 Å
O ×24 at 0.2500 0.7723 0.5000; neighbours 2 Si at 1.63 Å
Volume 35.2 Å³ per formula unit, formation energy -2.945 eV/atom

### SiO2
Space group P4_12_12 (No. 92), 12 atoms in the conventional cell
Cell: a = 4.942 Å, c = 6.855 Å
Si ×4 at 0.6953 0.6953 0.5000; neighbours 4 O at 1.61 Å
O ×8 at 0.8862 0.7628 0.3164; neighbours 2 Si at 1.61 Å
Volume 41.9 Å³ per formula unit, formation energy -3.175 eV/atom

### SiO2
Space group Pa-3 (No. 205), 12 atoms in the conventional cell
Cell: a = 4.419 Å
Si ×4 at 0.5000 0.0000 0.0000; neighbours 6 O at 1.81 Å
O ×8 at 0.8444 0.6556 0.3444; neighbours 3 Si at 1.81 Å
Volume 21.6 Å³ per formula unit, formation energy -2.670 eV/atom
Same arrangement of atoms: PtO2, OsO2, RuO2, IrO2

### SiO2
Space group Pna2_1 (No. 33), 24 atoms in the conventional cell
Cell: a = 9.798 Å, b = 8.499 Å, c = 5.069 Å
Si ×4 at 0.6589 0.9017 0.2504; neighbours 4 O at 1.60 Å
Si ×4 at 0.6572 0.1017 0.7502; neighbours 4 O at 1.60 Å
O ×4 at 0.5012 0.8503 0.2258; neighbours 2 Si at 1.61 Å
O ×4 at 0.6907 0.0408 0.0435; neighbours 2 Si at 1.61 Å
O ×4 at 0.3088 0.0367 0.0435; neighbours 2 Si at 1.61 Å
O ×4 at 0.7523 0.7528 0.1852; neighbours 2 Si at 1.60 Å
Volume 52.8 Å³ per formula unit, formation energy -3.158 eV/atom

### SiO2
Space group P2_1 (No. 4), 72 atoms in the conventional cell
Cell: a = 11.132 Å, b = 5.014 Å, c = 21.600 Å, β = 90.10 °
Si ×2 at 0.7327 0.7375 0.0758; neighbours 4 O at 1.60 Å
Si ×2 at 0.3967 0.7237 0.6255; neighbours 4 O at 1.60 Å
Si ×2 at 0.0105 0.2247 0.5419; neighbours 4 O at 1.60 Å
Si ×2 at 0.7228 0.7251 0.4226; neighbours 4 O at 1.60 Å
Si ×2 at 0.7644 0.3213 0.8814; neighbours 4 O at 1.60–1.62 Å
Si ×2 at 0.6473 0.7066 0.5624; neighbours 4 O at 1.60–1.61 Å
Si ×2 at 0.4755 0.2328 0.2469; neighbours 4 O at 1.60 Å
Si ×2 at 0.3543 0.3193 0.0641; neighbours 4 O at 1.60–1.61 Å
Si ×2 at 0.6019 0.2349 0.1176; neighbours 4 O at 1.60–1.62 Å
Si ×2 at 0.2281 0.7076 0.3847; neighbours 4 O at 1.60–1.61 Å
Si ×2 at 0.6869 0.2290 0.7494; neighbours 4 O at 1.60 Å
Si ×2 at 0.0050 0.3364 0.9577; neighbours 4 O at 1.60 Å
O ×2 at 0.4258 0.9308 0.2474; neighbours 2 Si at 1.61 Å
O ×2 at 0.3440 0.4260 0.6237; neighbours 2 Si at 1.60 Å
O ×2 at 0.7057 0.4267 0.3970; neighbours 2 Si at 1.60 Å
O ×2 at 0.9984 0.6365 0.9838; neighbours 2 Si at 1.61 Å
O ×2 at 0.4962 0.2592 0.0666; neighbours 2 Si at 1.61 Å
O ×2 at 0.7168 0.6219 0.8900; neighbours 2 Si at 1.61 Å
O ×2 at 0.3071 0.2738 0.9951; neighbours 2 Si at 1.60 Å
O ×2 at 0.2261 0.7671 0.1916; neighbours 2 Si at 1.60 Å
O ×2 at 0.4505 0.7969 0.8150; neighbours 2 Si at 1.60 Å
O ×2 at 0.6644 0.7620 0.4900; neighbours 2 Si at 1.60 Å
O ×2 at 0.2684 0.4040 0.3975; neighbours 2 Si at 1.61 Å
O ×2 at 0.1260 0.2956 0.9185; neighbours 2 Si at 1.60 Å
O ×2 at 0.6378 0.9283 0.7489; neighbours 2 Si at 1.60 Å
O ×2 at 0.3305 0.6214 0.0863; neighbours 2 Si at 1.61 Å
O ×2 at 0.3432 0.4392 0.8818; neighbours 2 Si at 1.60 Å
O ×2 at 0.4908 0.2559 0.4206; neighbours 2 Si at 1.60 Å
O ×2 at 0.7642 0.2763 0.6877; neighbours 2 Si at 1.60 Å
O ×2 at 0.9075 0.2510 0.5932; neighbours 2 Si at 1.60 Å
O ×2 at 0.5632 0.2854 0.3046; neighbours 2 Si at 1.60 Å
O ×2 at 0.8938 0.2818 0.9123; neighbours 2 Si at 1.60 Å
O ×2 at 0.1363 0.2935 0.5744; neighbours 2 Si at 1.60 Å
O ×2 at 0.7072 0.4393 0.0994; neighbours 2 Si at 1.60 Å
O ×2 at 0.6829 0.4024 0.5774; neighbours 2 Si at 1.61 Å
O ×2 at 0.9849 0.4265 0.4854; neighbours 2 Si at 1.61 Å
Volume 50.2 Å³ per formula unit, formation energy -3.163 eV/atom